## Relaxed crystal structures (calculated, ±0.7 kcal/mol per atom)

### MnO
Space group P6_3mc (No. 186), 4 atoms in the conventional cell
Cell: a = 3.401 Å, c = 5.363 Å
Mn ×2 at 0.6667 0.3333 0.5003; neighbours 4 O at 2.06 Å
O ×2 at 0.6667 0.3333 0.8862; neighbours 4 Mn at 2.06 Å
Volume 26.9 Å³ per formula unit, formation energy -92 kcal/mol
Same arrangement of atoms: CuH, BP, HgS, BeTe

---

### Mn2O3
Space group C2/c (No. 15), 20 atoms in the conventional cell
Cell: a = 8.832 Å, b = 5.022 Å, c = 5.761 Å, β = 127.36 °
Mn ×8 at 0.4034 0.2480 0.4515; neighbours 6 O at 1.92–2.32 Å, 1 Mn at 2.76 Å
O ×8 at 0.1535 0.0913 0.2298; neighbours 4 Mn at 1.92–2.32 Å
O ×4 at 0.0000 0.4750 0.7500; neighbours 4 Mn at 1.94–2.13 Å
Volume 50.8 Å³ per formula unit, formation energy -231 kcal/mol

---

### MnP2O7
Space group P-1 (No. 2), 20 atoms in the conventional cell
Cell: a = 4.805 Å, b = 6.562 Å, c = 8.124 Å, α = 66.90 °, β = 89.20 °, γ = 89.09 °
Mn ×2 at 0.7561 0.2814 0.2649; neighbours 6 O at 1.85–1.88 Å
P ×2 at 0.2718 0.9476 0.3207; neighbours 4 O at 1.51–1.58 Å
P ×2 at 0.7499 0.3919 0.8415; neighbours 4 O at 1.50–1.58 Å
O ×2 at 0.2861 0.8330 0.1828; neighbours 2 P at 1.58 Å
O ×2 at 0.9443 0.5515 0.1950; neighbours 1 P at 1.52 Å, 1 Mn at 1.88 Å
O ×2 at 0.3422 0.6677 0.9676; neighbours 1 P at 1.50 Å, 1 Mn at 1.85 Å
O ×2 at 0.4383 0.4347 0.2917; neighbours 1 P at 1.52 Å, 1 Mn at 1.87 Å
O ×2 at 0.4303 0.9889 0.6633; neighbours 1 P at 1.52 Å, 1 Mn at 1.87 Å
O ×2 at 0.1561 0.7805 0.4955; neighbours 1 P at 1.52 Å, 1 Mn at 1.88 Å
O ×2 at 0.0847 0.1470 0.2307; neighbours 1 P at 1.51 Å, 1 Mn at 1.87 Å
Volume 117.8 Å³ per formula unit, formation energy -515 kcal/mol

---

### MnP2O7
Space group P-1 (No. 2), 20 atoms in the conventional cell
Cell: a = 4.901 Å, b = 6.137 Å, c = 8.348 Å, α = 100.99 °, β = 104.10 °, γ = 103.67 °
Mn ×2 at 0.2860 0.7714 0.3656; neighbours 6 O at 1.80–2.08 Å
P ×2 at 0.1205 0.2372 0.3646; neighbours 4 O at 1.50–1.57 Å
P ×2 at 0.2702 0.1822 0.8738; neighbours 4 O at 1.45–1.62 Å
O ×2 at 0.2854 0.4681 0.3496; neighbours 1 P at 1.50 Å, 1 Mn at 1.84 Å
O ×2 at 0.3548 0.1060 0.4132; neighbours 1 P at 1.57 Å, 2 Mn at 1.95–2.08 Å
O ×2 at 0.4343 0.2015 0.7419; neighbours 1 P at 1.52 Å, 1 Mn at 1.81 Å
O ×2 at 0.9847 0.7033 0.1736; neighbours 1 P at 1.58 Å, 1 Mn at 1.80 Å
O ×2 at 0.5722 0.7443 0.9445; neighbours 1 P at 1.45 Å
O ×2 at 0.0453 0.7486 0.5070; neighbours 1 P at 1.50 Å, 1 Mn at 1.86 Å
O ×2 at 0.0861 0.9081 0.8160; neighbours 2 P at 1.55–1.62 Å
Volume 114.1 Å³ per formula unit, formation energy -492 kcal/mol